Crystal structures (calculated, machine-learned potential, ±3 kJ/mol per atom)

### Cs
Space group C2/c (No. 15), 4 atoms in the conventional cell
Cell: a = 5.381 Å, b = 9.388 Å, c = 8.827 Å, β = 90.13 °
Cs ×4; neighbours 12 Cs at 5.38–5.42 Å
Volume 111.5 Å³ per formula unit, formation energy 0 kJ/mol

### Cs
Space group P1 (No. 1), 8 atoms in the conventional cell
Cell: a = 9.676 Å, b = 9.684 Å, c = 9.690 Å, α = 90.02 °, β = 90.03 °, γ = 90.06 °
Cs ×1; neighbours 14 Cs at 4.84–5.96 Å
Cs ×1; neighbours 14 Cs at 4.84–5.95 Å
Cs ×1; neighbours 14 Cs at 4.83–5.96 Å
Cs ×1; neighbours 14 Cs at 4.83–5.96 Å
Cs ×1; neighbours 14 Cs at 4.83–5.95 Å
Cs ×1; neighbours 14 Cs at 4.83–5.95 Å
Cs ×1; neighbours 12 Cs at 5.40–5.43 Å
Cs ×1; neighbours 12 Cs at 5.39–5.43 Å
Volume 113.5 Å³ per formula unit, formation energy 1 kJ/mol

### Cs
Space group C2 (No. 5), 16 atoms in the conventional cell
Cell: a = 15.283 Å, b = 10.686 Å, c = 10.689 Å, β = 90.05 °
Cs ×4; neighbours 12 Cs at 5.34–5.39 Å
Cs ×4; neighbours 12 Cs at 5.34–5.38 Å
Cs ×4; neighbours 12 Cs at 5.33–5.39 Å
Cs ×4; neighbours 12 Cs at 5.34–5.39 Å
Volume 109.1 Å³ per formula unit, formation energy 0 kJ/mol

### Cs
Space group P-1 (No. 2), 4 atoms in the conventional cell
Cell: a = 5.378 Å, b = 8.821 Å, c = 9.394 Å, α = 90.10 °, β = 90.09 °, γ = 90.01 °
Cs ×2; neighbours 12 Cs at 5.37–5.44 Å
Cs ×2; neighbours 12 Cs at 5.37–5.43 Å
Volume 111.4 Å³ per formula unit, formation energy 0 kJ/mol

### Cs
Space group P6_3/mmc (No. 194), 2 atoms in the conventional cell
Cell: a = 5.357 Å, c = 8.725 Å
Cs ×2; neighbours 12 Cs at 5.35 Å
Volume 108.4 Å³ per formula unit, formation energy 0 kJ/mol

### Cs
Space group Cm (No. 8), 8 atoms in the conventional cell
Cell: a = 9.346 Å, b = 5.399 Å, c = 17.637 Å, β = 90.04 °
Cs ×2; neighbours 12 Cs at 5.40 Å
Cs ×2; neighbours 12 Cs at 5.38–5.41 Å
Cs ×2; neighbours 12 Cs at 5.38–5.41 Å
Cs ×2; neighbours 12 Cs at 5.40 Å
Volume 111.2 Å³ per formula unit, formation energy 0 kJ/mol

### CsCu3Dy2S5
Space group Cmcm (No. 63), 44 atoms in the conventional cell
Cell: a = 3.960 Å, b = 13.977 Å, c = 16.626 Å
Cs ×4; neighbours 9 S at 3.37–4.16 Å
Dy ×8; neighbours 6 S at 2.67–2.79 Å
Cu ×4; neighbours 4 S at 2.28–2.64 Å
Cu ×8; neighbours 4 S at 2.37–2.48 Å
S ×4; neighbours 2 Cu at 2.28 Å, 2 Dy at 2.67 Å, 3 Cs at 3.45–4.16 Å
S ×8; neighbours 3 Cu at 2.37–2.64 Å, 2 Dy at 2.70 Å, 2 Cs at 3.53 Å
S ×8; neighbours 2 Cu at 2.38 Å, 3 Dy at 2.70–2.79 Å, 1 Cs at 3.37 Å
Volume 230.0 Å³ per formula unit, formation energy -1596 kJ/mol

### CsCu3Dy2Se5
Space group Cmcm (No. 63), 44 atoms in the conventional cell
Cell: a = 4.120 Å, b = 14.529 Å, c = 17.200 Å
Cs ×4; neighbours 9 Se at 3.47–4.37 Å
Dy ×8; neighbours 6 Se at 2.79–2.91 Å
Cu ×8; neighbours 4 Se at 2.49–2.52 Å
Cu ×4; neighbours 4 Se at 2.40–2.72 Å
Se ×8; neighbours 3 Cu at 2.52–2.72 Å, 2 Dy at 2.83 Å, 2 Cs at 3.60 Å
Se ×8; neighbours 2 Cu at 2.49 Å, 3 Dy at 2.81–2.91 Å, 1 Cs at 3.47 Å
Se ×4; neighbours 2 Cu at 2.40 Å, 2 Dy at 2.79 Å, 3 Cs at 3.55–4.37 Å
Volume 257.4 Å³ per formula unit, formation energy -1465 kJ/mol